Relaxed crystal structures (computed, ±0.03 eV per atom)

Ni2Cr3O12
Space group P2_1/c (No. 14), 68 atoms in the conventional cell
Cell: a = 8.402 Å, b = 8.770 Å, c = 14.349 Å, β = 124.82 °
Cr ×4 at 0.4527 0.2583 0.4828; neighbours 4 O at 1.62–1.74 Å
Cr ×4 at 0.7339 0.3745 0.8443; neighbours 4 O at 1.62–1.71 Å
Cr ×4 at 0.0316 0.1152 0.1354; neighbours 4 O at 1.62–1.70 Å
Ni ×4 at 0.6337 0.0314 0.8869; neighbours 6 O at 1.82–1.91 Å
Ni ×4 at 0.1223 0.9701 0.3769; neighbours 6 O at 1.97–2.00 Å
O ×4 at 0.3776 0.8679 0.4503; neighbours 1 Cr at 1.62 Å, 1 Ni at 1.98 Å
O ×4 at 0.8291 0.8909 0.9138; neighbours 1 Cr at 1.68 Å, 1 Ni at 1.91 Å
O ×4 at 0.5529 0.6644 0.6305; neighbours 1 Cr at 1.74 Å, 1 Ni at 1.85 Å
O ×4 at 0.1297 0.5806 0.1978; neighbours 1 Cr at 1.62 Å, 1 Ni at 1.99 Å
O ×4 at 0.4875 0.3859 0.5786; neighbours 1 Cr at 1.66 Å, 1 Ni at 1.87 Å
O ×4 at 0.7238 0.1800 0.8380; neighbours 1 Cr at 1.71 Å, 1 Ni at 1.84 Å
O ×4 at 0.8368 0.4306 0.9741; neighbours 1 Cr at 1.62 Å, 1 Ni at 1.99 Å
O ×4 at 0.1057 0.9893 0.2347; neighbours 1 Cr at 1.62 Å, 1 Ni at 1.97 Å
O ×4 at 0.0437 0.2833 0.1865; neighbours 1 Cr at 1.62 Å, 1 Ni at 2.00 Å
O ×4 at 0.2431 0.1768 0.4236; neighbours 1 Cr at 1.62 Å, 1 Ni at 2.00 Å
O ×4 at 0.5174 0.4623 0.7643; neighbours 1 Cr at 1.68 Å, 1 Ni at 1.88 Å
O ×4 at 0.7909 0.0868 0.0357; neighbours 1 Cr at 1.70 Å, 1 Ni at 1.82 Å
Volume 217.0 Å³ per formula unit, formation energy −22.84 eV per formula unit

NiCrP2O8
Space group P1 (No. 1), 36 atoms in the conventional cell
Cell: a = 8.111 Å, b = 8.128 Å, c = 8.239 Å, α = 62.00 °, β = 61.96 °, γ = 62.05 °
Cr ×1 at 0.9995 0.0029 0.9992; neighbours 6 O at 1.98–2.06 Å
Cr ×1 at 0.1522 0.1393 0.1399; neighbours 6 O at 1.77–1.98 Å
Cr ×1 at 0.5007 0.4969 0.5005; neighbours 6 O at 1.95–2.04 Å
Ni ×1 at 0.6429 0.6387 0.6402; neighbours 6 O at 1.93–2.11 Å
Ni ×1 at 0.8584 0.8551 0.8603; neighbours 6 O at 1.84–2.09 Å
Ni ×1 at 0.3515 0.3646 0.3623; neighbours 6 O at 1.85–2.06 Å
P ×1 at 0.5439 0.9604 0.2539; neighbours 4 O at 1.49–1.56 Å
P ×1 at 0.2478 0.5459 0.9528; neighbours 4 O at 1.48–1.57 Å
P ×1 at 0.9613 0.2472 0.5456; neighbours 4 O at 1.51–1.57 Å
P ×1 at 0.0416 0.7496 0.4516; neighbours 4 O at 1.48–1.59 Å
P ×1 at 0.7460 0.4539 0.0462; neighbours 4 O at 1.47–1.59 Å
P ×1 at 0.4609 0.0432 0.7489; neighbours 4 O at 1.47–1.59 Å
O ×1 at 0.3153 0.5139 0.1072; neighbours 1 P at 1.48 Å, 1 Ni at 1.96 Å
O ×1 at 0.1117 0.3212 0.5253; neighbours 1 P at 1.51 Å, 1 Ni at 1.86 Å
O ×1 at 0.4910 0.1191 0.3292; neighbours 1 P at 1.49 Å, 1 Ni at 1.85 Å
O ×1 at 0.7501 0.9465 0.1001; neighbours 1 P at 1.54 Å, 1 Cr at 1.98 Å, 1 Ni at 2.09 Å
O ×1 at 0.3924 0.0115 0.1585; neighbours 1 P at 1.56 Å, 1 Cr at 1.77 Å
O ×1 at 0.5431 0.7564 0.4013; neighbours 1 P at 1.53 Å, 1 Cr at 2.01 Å, 1 Ni at 2.11 Å
O ×1 at 0.0847 0.7531 0.9363; neighbours 1 P at 1.57 Å, 1 Ni at 1.90 Å, 1 Cr at 2.05 Å
O ×1 at 0.3993 0.5517 0.7499; neighbours 1 P at 1.53 Å, 1 Cr at 2.01 Å, 1 Ni at 2.06 Å
O ×1 at 0.0063 0.8159 0.6086; neighbours 1 P at 1.49 Å, 1 Ni at 1.94 Å
O ×1 at 0.7550 0.3983 0.5485; neighbours 1 P at 1.54 Å, 1 Cr at 1.99 Å, 1 Ni at 2.07 Å
O ×1 at 0.0737 0.9111 0.2420; neighbours 1 P at 1.59 Å, 2 Cr at 1.92–2.06 Å
O ×1 at 0.8133 0.6120 0.0189; neighbours 1 P at 1.51 Å, 1 Ni at 1.88 Å
O ×1 at 0.1676 0.3846 0.0020; neighbours 1 P at 1.54 Å, 1 Cr at 1.80 Å
O ×1 at 0.9395 0.0898 0.7533; neighbours 1 P at 1.57 Å, 1 Ni at 1.98 Å, 1 Cr at 2.03 Å
O ×1 at 0.2535 0.5900 0.4348; neighbours 1 P at 1.58 Å, 1 Ni at 1.89 Å, 1 Cr at 2.02 Å
O ×1 at 0.0287 0.1649 0.3865; neighbours 1 P at 1.51 Å, 1 Cr at 1.86 Å
O ×1 at 0.5861 0.4361 0.2542; neighbours 1 P at 1.58 Å, 1 Ni at 1.93 Å, 1 Cr at 2.04 Å
O ×1 at 0.9079 0.2430 0.0747; neighbours 1 P at 1.59 Å, 2 Cr at 1.98–2.02 Å
O ×1 at 0.4424 0.2531 0.5991; neighbours 1 P at 1.55 Å, 1 Cr at 1.95 Å, 1 Ni at 2.06 Å
O ×1 at 0.6178 0.0070 0.8225; neighbours 1 P at 1.51 Å, 1 Ni at 1.84 Å
O ×1 at 0.2487 0.0660 0.9086; neighbours 1 P at 1.59 Å, 2 Cr at 1.96–2.02 Å
O ×1 at 0.4887 0.8905 0.6812; neighbours 1 P at 1.47 Å, 1 Ni at 1.93 Å
O ×1 at 0.8902 0.6872 0.4653; neighbours 1 P at 1.48 Å, 1 Ni at 1.94 Å
O ×1 at 0.6861 0.4792 0.8903; neighbours 1 P at 1.47 Å, 1 Ni at 1.95 Å
Volume 133.8 Å³ per formula unit, formation energy −24.85 eV per formula unit